Crystal structure (computed, ±0.7 kcal/mol per atom)

### BaTi8O16
Space group P-1 (No. 2), 25 atoms in the conventional cell
Cell: a = 5.895 Å, b = 7.182 Å, c = 7.393 Å, α = 90.56 °, β = 101.47 °, γ = 101.90 °
Ba ×1 at 0.0000 0.0000 0.0000; neighbours 12 O at 2.87–3.63 Å
Ti ×2 at 0.5881 0.4896 0.8240; neighbours 6 O at 1.95–2.05 Å, 1 Ti at 2.84 Å
Ti ×2 at 0.0700 0.4945 0.8182; neighbours 6 O at 1.95–2.01 Å, 1 Ti at 2.84 Å
Ti ×2 at 0.6577 0.1793 0.4551; neighbours 6 O at 1.84–2.08 Å
Ti ×2 at 0.1732 0.1923 0.4899; neighbours 6 O at 1.88–2.05 Å
O ×2 at 0.8356 0.3487 0.9483; neighbours 3 Ti at 1.97–2.02 Å, 1 Ba at 2.87 Å
O ×2 at 0.3173 0.3573 0.9442; neighbours 3 Ti at 1.95–2.05 Å, 1 Ba at 2.93 Å
O ×2 at 0.9762 0.3049 0.6106; neighbours 3 Ti at 1.89–2.02 Å, 1 Ba at 3.63 Å
O ×2 at 0.4843 0.3066 0.6081; neighbours 3 Ti at 1.88–2.00 Å
O ×2 at 0.8522 0.0341 0.3557; neighbours 3 Ti at 1.94–2.05 Å, 1 Ba at 2.95 Å
O ×2 at 0.3472 0.0365 0.3591; neighbours 3 Ti at 1.90–2.08 Å, 1 Ba at 2.98 Å
O ×2 at 0.8470 0.6530 0.7211; neighbours 3 Ti at 1.92–2.01 Å, 1 Ba at 3.08 Å
O ×2 at 0.3380 0.6369 0.7164; neighbours 3 Ti at 1.84–2.03 Å
Volume 299.7 Å³ per formula unit, formation energy -1899 kcal/mol

---

Crystal structure (±0.03 eV per atom)

BaTi4O8
Space group P-1 (No. 2), 13 atoms in the conventional cell
Cell: a = 5.748 Å, b = 5.784 Å, c = 6.324 Å, α = 98.87 °, β = 97.71 °, γ = 116.11 °
Ba ×1 at 0.0000 0.0000 0.0000; neighbours 8 O at 2.69–3.01 Å
Ti ×2 at 0.2318 0.5559 0.6905; neighbours 5 O at 1.86–2.09 Å
Ti ×2 at 0.5778 0.2231 0.7106; neighbours 5 O at 1.78–2.16 Å
O ×2 at 0.5331 0.8754 0.6438; neighbours 3 Ti at 1.88–2.16 Å, 1 Ba at 3.00 Å
O ×2 at 0.8634 0.5140 0.6515; neighbours 3 Ti at 1.90–2.09 Å, 1 Ba at 3.01 Å
O ×2 at 0.2775 0.2644 0.7274; neighbours 2 Ti at 1.86 Å, 1 Ba at 2.69 Å
O ×2 at 0.2893 0.7227 0.0040; neighbours 2 Ti at 1.78–1.98 Å, 1 Ba at 2.77 Å
Volume 181.6 Å³ per formula unit, formation energy -41.17 eV per formula unit